Crystal structures (calculated, ±0.9 kcal/mol per atom)

Na2UCl6
Space group P-3m1 (No. 164), 27 atoms in the conventional cell
Cell: a = 11.853 Å, c = 6.036 Å
Na ×6 at 0.6614 0.0000 0.0000
U ×2 at 0.6667 0.3333 0.4991
U ×1 at 0.0000 0.0000 0.0000
Cl ×6 at 0.5607 0.1214 0.7438
Cl ×6 at 0.7727 0.2273 0.2572
Cl ×6 at 0.7863 0.8932 0.2386
Volume 244.8 Å³ per formula unit, formation energy −445 kcal/mol

Na3YCl6
Space group Fm-3m (No. 225), 40 atoms in the conventional cell
Cell: a = 10.456 Å
Na ×8 at 0.7500 0.7500 0.7500
Na ×4 at 0.0000 0.0000 0.5000
Y ×4 at 0.5000 0.5000 0.0000
Cl ×24 at 0.7478 0.0000 0.5000
Volume 285.8 Å³ per formula unit, formation energy −505 kcal/mol